Relaxed crystal structure (computed, ±0.03 eV per atom)

### Si12CO24
Space group Cm (No. 8), 74 atoms in the conventional cell
Cell: a = 17.401 Å, b = 13.933 Å, c = 5.084 Å, β = 90.37 °
Si ×4 at 0.0487 0.7057 0.9545; neighbours 4 O at 1.60–1.62 Å
Si ×4 at 0.9527 0.2953 0.4517; neighbours 4 O at 1.60 Å
Si ×4 at 0.7121 0.2953 0.0228; neighbours 4 O at 1.60 Å
Si ×4 at 0.2899 0.7079 0.5226; neighbours 4 O at 1.60 Å
Si ×2 at 0.1169 0.5000 0.9022; neighbours 4 O at 1.59–1.70 Å
Si ×2 at 0.8784 0.5000 0.4224; neighbours 4 O at 1.60 Å
Si ×2 at 0.2424 0.5000 0.5825; neighbours 3 O at 1.60–1.66 Å, 1 C at 1.90 Å
Si ×2 at 0.7747 0.5000 0.9189; neighbours 4 O at 1.60 Å
C ×2 at 0.2676 0.5000 0.9475; neighbours 1 O at 1.34 Å, 1 Si at 1.90 Å
O ×4 at 0.9813 0.7289 0.1589; neighbours 2 Si at 1.61 Å
O ×4 at 0.0207 0.2729 0.6588; neighbours 2 Si at 1.60 Å
O ×2 at 0.2006 0.5000 0.0747; neighbours 1 C at 1.34 Å, 1 Si at 1.70 Å
O ×2 at 0.8078 0.5000 0.6244; neighbours 2 Si at 1.61 Å
O ×4 at 0.2557 0.7299 0.8102; neighbours 2 Si at 1.61 Å
O ×4 at 0.7475 0.2753 0.3100; neighbours 2 Si at 1.61 Å
O ×2 at 0.1470 0.5000 0.6015; neighbours 2 Si at 1.62–1.66 Å
O ×2 at 0.8456 0.5000 0.1253; neighbours 2 Si at 1.61 Å
O ×4 at 0.1223 0.7702 0.0207; neighbours 2 Si at 1.60 Å
O ×4 at 0.8802 0.2299 0.5208; neighbours 2 Si at 1.60 Å
O ×4 at 0.2755 0.5970 0.4565; neighbours 2 Si at 1.60 Å
O ×4 at 0.7219 0.4070 0.9573; neighbours 2 Si at 1.60 Å
O ×4 at 0.0698 0.5932 0.9822; neighbours 2 Si at 1.59–1.62 Å
O ×4 at 0.9310 0.4073 0.4722; neighbours 2 Si at 1.60 Å
Volume 616.2 Å³ per formula unit, formation energy -107.63 eV per formula unit


Relaxed crystal structure (±3 kJ/mol per atom)

### Si17CO34
Space group Fd-3m (No. 227), 416 atoms in the conventional cell, origin choice 2
Cell: a = 19.788 Å
Si ×8 at 0.8750 0.3750 0.8750
Si ×32 at 0.2827 0.9673 0.9673
Si ×96 at 0.1292 0.9325 0.9325
C ×8 at 0.1250 0.1250 0.1250
O ×32 at 0.3289 0.9211 0.9211
O ×96 at 0.2057 0.9506 0.9506
O ×48 at 0.6262 0.3750 0.8750
O ×96 at 0.0928 0.9072 0.0000
Volume 968.5 Å³ per formula unit, formation energy -14762 kJ/mol